Crystal structures (computed, ±0.03 eV per atom)

Sr4MgMn4O10
Space group P1 (No. 1), 19 atoms in the conventional cell
Cell: a = 5.681 Å, b = 5.690 Å, c = 8.741 Å, α = 73.28 °, β = 71.63 °, γ = 81.88 °
Sr ×1 at 0.6321 0.1072 0.7665; neighbours 9 O at 2.50–3.33 Å
Sr ×1 at 0.5160 0.9558 0.1797; neighbours 8 O at 2.39–3.32 Å
Sr ×1 at 0.0838 0.5565 0.7733; neighbours 8 O at 2.46–3.31 Å
Sr ×1 at 0.8823 0.3540 0.2149; neighbours 8 O at 2.47–3.18 Å
Mg ×1 at 0.1217 0.6494 0.3464; neighbours 5 O at 2.00–2.23 Å
Mn ×1 at 0.0613 0.0020 0.9726; neighbours 5 O at 1.90–2.06 Å
Mn ×1 at 0.4871 0.4989 0.0100; neighbours 6 O at 1.89–2.62 Å
Mn ×1 at 0.2132 0.1435 0.4963; neighbours 4 O at 1.95–2.13 Å
Mn ×1 at 0.6284 0.6904 0.5301; neighbours 4 O at 1.99–2.15 Å
O ×1 at 0.2443 0.7369 0.0851; neighbours 2 Mn at 1.89–1.92 Å, 1 Mg at 2.10 Å, 3 Sr at 2.56–3.33 Å
O ×1 at 0.2557 0.2346 0.0000; neighbours 2 Mn at 1.95–2.17 Å, 4 Sr at 2.51–2.63 Å
O ×1 at 0.8357 0.7822 0.9770; neighbours 2 Mn at 1.90–2.62 Å, 4 Sr at 2.43–2.75 Å
O ×1 at 0.7739 0.2675 0.9771; neighbours 2 Mn at 1.95–2.06 Å, 4 Sr at 2.39–2.64 Å
O ×1 at 0.2148 0.1281 0.7217; neighbours 2 Mn at 1.95–2.04 Å, 4 Sr at 2.50–3.31 Å
O ×1 at 0.8438 0.9048 0.3271; neighbours 1 Mn at 1.99 Å, 1 Mg at 2.00 Å, 2 Sr at 2.47–2.52 Å
O ×1 at 0.5649 0.6446 0.7744; neighbours 2 Mn at 1.92–1.99 Å, 4 Sr at 2.69–3.05 Å
O ×1 at 0.4117 0.3662 0.2647; neighbours 2 Mn at 2.06–2.11 Å, 1 Mg at 2.23 Å, 4 Sr at 2.56–3.32 Å
O ×1 at 0.8906 0.3842 0.4936; neighbours 1 Mg at 2.01 Å, 2 Mn at 2.13–2.15 Å, 2 Sr at 2.51–2.57 Å
O ×1 at 0.2859 0.7789 0.4753; neighbours 1 Mg at 2.00 Å, 2 Mn at 2.11 Å, 2 Sr at 2.48–2.52 Å
Volume 256.4 Å³ per formula unit, formation energy -47.83 eV per formula unit

Sr3MgMn2O7
Space group I-4m2 (No. 119), 26 atoms in the conventional cell
Cell: a = 3.705 Å, c = 25.087 Å
Sr ×2 at 0.5000 0.0000 0.7500; neighbours 12 O at 2.62–2.96 Å
Sr ×4 at 0.5000 0.0000 0.5931; neighbours 9 O at 2.47–3.37 Å
Mg ×2 at 0.5000 0.5000 0.5000; neighbours 4 O at 2.12 Å
Mn ×4 at 0.5000 0.0000 0.3298; neighbours 5 O at 1.87–2.00 Å
O ×4 at 0.5000 0.5000 0.6579; neighbours 2 Mn at 1.88 Å, 4 Sr at 2.47–2.96 Å
O ×4 at 0.0000 0.0000 0.6596; neighbours 2 Mn at 1.87 Å, 4 Sr at 2.49–2.93 Å
O ×4 at 0.0000 0.5000 0.5413; neighbours 2 Mg at 2.12 Å, 5 Sr at 2.92–3.37 Å
O ×2 at 0.0000 0.5000 0.7500; neighbours 2 Mn at 2.00 Å, 4 Sr at 2.62 Å
Volume 172.2 Å³ per formula unit, formation energy -33.12 eV per formula unit

Sr8MgMn6O20
Space group P1 (No. 1), 35 atoms in the conventional cell
Cell: a = 5.593 Å, b = 6.677 Å, c = 13.248 Å, α = 87.63 °, β = 85.51 °, γ = 65.65 °
Sr ×1 at 0.7449 0.4761 0.8720; neighbours 10 O at 2.48–2.90 Å
Sr ×1 at 0.2008 0.5005 0.0622; neighbours 8 O at 2.40–2.95 Å
Sr ×1 at 0.2882 0.4828 0.6359; neighbours 10 O at 2.46–2.98 Å
Sr ×1 at 0.8098 0.5083 0.4429; neighbours 8 O at 2.34–3.24 Å
Sr ×1 at 0.1325 0.9116 0.4056; neighbours 8 O at 2.38–2.87 Å
Sr ×1 at 1.0000 0.0618 0.6507; neighbours 10 O at 2.39–3.04 Å
Sr ×1 at 0.4538 0.0563 0.8532; neighbours 10 O at 2.41–3.00 Å
Sr ×1 at 0.4461 0.9418 0.1139; neighbours 9 O at 2.54–2.90 Å
Mg ×1 at 0.8836 0.7535 0.2513; neighbours 4 O at 1.94–2.02 Å
Mn ×1 at 0.3604 0.2641 0.3268; neighbours 5 O at 1.83–2.12 Å
Mn ×1 at 0.6521 0.7503 0.6563; neighbours 6 O at 1.80–2.00 Å, 1 Mn at 2.57 Å
Mn ×1 at 0.1161 0.7467 0.8462; neighbours 6 O at 1.80–1.98 Å, 1 Mn at 2.55 Å
Mn ×1 at 0.8381 0.2599 0.1760; neighbours 5 O at 1.88–2.18 Å
Mn ×1 at 0.5618 0.0215 0.5056; neighbours 6 O at 1.77–2.05 Å, 1 Mn at 2.57 Å
Mn ×1 at 0.9351 0.0167 0.9926; neighbours 6 O at 1.77–2.06 Å, 1 Mn at 2.55 Å
O ×1 at 0.4931 0.2773 0.1976; neighbours 2 Mn at 1.83–1.88 Å, 2 Sr at 2.52–2.66 Å
O ×1 at 0.8703 0.7782 0.7496; neighbours 2 Mn at 1.87–1.89 Å, 4 Sr at 2.57–2.81 Å
O ×1 at 0.3809 0.7590 0.7503; neighbours 2 Mn at 1.87–1.90 Å, 4 Sr at 2.64–2.72 Å
O ×1 at 0.1109 0.1533 0.2659; neighbours 2 Mn at 1.89–2.06 Å, 3 Sr at 2.38–3.24 Å
O ×1 at 0.8842 0.7828 0.5483; neighbours 2 Mn at 1.92–1.96 Å, 4 Sr at 2.53–2.66 Å
O ×1 at 0.7189 0.2042 0.4899; neighbours 1 Mn at 1.77 Å, 4 Sr at 2.34–2.98 Å
O ×1 at 0.5977 0.2009 0.9975; neighbours 1 Mn at 1.77 Å, 4 Sr at 2.42–2.76 Å
O ×1 at 0.8529 0.7750 0.9515; neighbours 2 Mn at 1.90–1.96 Å, 4 Sr at 2.56–2.90 Å
O ×1 at 0.2401 0.2257 0.4694; neighbours 2 Mn at 1.84–2.00 Å, 4 Sr at 2.41–3.04 Å
O ×1 at 0.4294 0.7827 0.5457; neighbours 2 Mn at 1.95–2.05 Å, 4 Sr at 2.47–2.68 Å
O ×1 at 0.3060 0.7782 0.9573; neighbours 2 Mn at 1.95–2.06 Å, 4 Sr at 2.50–2.69 Å
O ×1 at 0.0517 0.2221 0.0281; neighbours 2 Mn at 1.84–2.18 Å, 4 Sr at 2.40–3.00 Å
O ×1 at 0.1640 0.5719 0.3352; neighbours 1 Mn at 1.89 Å, 1 Mg at 1.94 Å, 2 Sr at 2.42–2.52 Å
O ×1 at 0.8095 0.4540 0.6569; neighbours 1 Mn at 1.80 Å, 5 Sr at 2.39–2.88 Å
O ×1 at 0.9672 0.0723 0.8495; neighbours 2 Mn at 1.93–1.98 Å, 4 Sr at 2.48–2.91 Å
O ×1 at 0.9456 0.9299 0.1355; neighbours 2 Mn at 1.95–2.11 Å, 1 Mg at 1.99 Å, 3 Sr at 2.80–2.82 Å
O ×1 at 0.6256 0.9383 0.3611; neighbours 2 Mn at 1.98–2.12 Å, 1 Mg at 2.02 Å, 3 Sr at 2.82–2.87 Å
O ×1 at 0.2511 0.4513 0.8401; neighbours 1 Mn at 1.80 Å, 5 Sr at 2.41–2.95 Å
O ×1 at 0.7640 0.5627 0.1821; neighbours 1 Mn at 1.89 Å, 1 Mg at 1.95 Å, 2 Sr at 2.60–2.70 Å
O ×1 at 0.4824 0.0785 0.6474; neighbours 2 Mn at 1.91–2.00 Å, 4 Sr at 2.46–2.85 Å
Volume 449.3 Å³ per formula unit, formation energy -91.54 eV per formula unit

SrMg6MnO8
Space group P4/mmm (No. 123), 16 atoms in the conventional cell
Cell: a = 4.442 Å, c = 8.696 Å
Sr ×1 at 0.0000 0.0000 0.5000; neighbours 6 O at 2.22–2.32 Å
Mg ×1 at 0.5000 0.5000 0.0000; neighbours 6 O at 2.15–2.22 Å
Mg ×1 at 0.5000 0.5000 0.5000; neighbours 6 O at 2.19–2.22 Å
Mg ×4 at 0.5000 0.0000 0.7595; neighbours 6 O at 2.09–2.26 Å
Mn ×1 at 0.0000 0.0000 0.0000; neighbours 6 O at 2.03–2.22 Å
O ×2 at 0.0000 0.0000 0.7670; neighbours 1 Mn at 2.03 Å, 4 Mg at 2.22 Å, 1 Sr at 2.32 Å
O ×2 at 0.5000 0.5000 0.7523; neighbours 6 Mg at 2.15–2.22 Å
O ×2 at 0.5000 0.0000 0.0000; neighbours 4 Mg at 2.09–2.22 Å, 2 Mn at 2.22 Å
O ×2 at 0.5000 0.0000 0.5000; neighbours 4 Mg at 2.22–2.26 Å, 2 Sr at 2.22 Å
Volume 171.6 Å³ per formula unit, formation energy -44.24 eV per formula unit
Same arrangement of atoms: LiMg6YO8, NaMg6CoO8, CaMg6TiO8, Mg6CoCrO8

Sr8MgMn6O20
Space group P1 (No. 1), 35 atoms in the conventional cell
Cell: a = 5.445 Å, b = 6.621 Å, c = 14.164 Å, α = 99.29 °, β = 90.33 °, γ = 113.82 °
Sr ×1 at 0.6939 0.4001 0.1582; neighbours 9 O at 2.45–2.78 Å
Sr ×1 at 0.3121 0.5954 0.8157; neighbours 8 O at 2.40–3.37 Å
Sr ×1 at 0.2518 0.5083 0.3992; neighbours 10 O at 2.49–3.38 Å
Sr ×1 at 0.7779 0.5463 0.6013; neighbours 10 O at 2.44–3.11 Å
Sr ×1 at 0.0707 0.1344 0.6170; neighbours 9 O at 2.41–2.81 Å
Sr ×1 at 0.9527 0.9143 0.3633; neighbours 10 O at 2.36–2.92 Å
Sr ×1 at 0.4035 0.8413 0.1691; neighbours 9 O at 2.42–3.37 Å
Sr ×1 at 0.6354 0.2246 0.8439; neighbours 8 O at 2.40–3.15 Å
Mg ×1 at 0.0835 0.2881 0.0080; neighbours 5 O at 1.98–2.24 Å
Mn ×1 at 0.4301 0.8403 0.6387; neighbours 6 O at 1.81–2.01 Å, 1 Mn at 2.50 Å
Mn ×1 at 0.6129 0.2276 0.3559; neighbours 6 O at 1.78–2.04 Å, 1 Mn at 2.49 Å
Mn ×1 at 0.0691 0.1390 0.1715; neighbours 6 O at 1.86–2.00 Å, 1 Mn at 2.63 Å
Mn ×1 at 0.9579 0.8768 0.8183; neighbours 5 O at 1.87–2.07 Å
Mn ×1 at 0.5079 0.0212 0.4933; neighbours 6 O at 1.85–1.93 Å, 2 Mn at 2.49 Å
Mn ×1 at 0.8687 0.7975 0.0282; neighbours 5 O at 1.87–2.15 Å, 1 Mn at 2.63 Å
O ×1 at 0.7190 0.9133 0.7221; neighbours 2 Mn at 1.81–1.99 Å, 4 Sr at 2.55–2.87 Å
O ×1 at 0.8456 0.1795 0.2685; neighbours 2 Mn at 1.86–1.90 Å, 4 Sr at 2.61–2.80 Å
O ×1 at 0.3344 0.1683 0.2641; neighbours 2 Mn at 1.86 Å, 4 Sr at 2.52–2.89 Å
O ×1 at 0.2452 0.9209 0.7379; neighbours 2 Mn at 1.87–1.89 Å, 4 Sr at 2.52–3.11 Å
O ×1 at 0.8423 0.2303 0.4610; neighbours 2 Mn at 1.90–1.93 Å, 4 Sr at 2.52–2.81 Å
O ×1 at 0.6403 0.8197 0.5278; neighbours 2 Mn at 1.88–1.97 Å, 4 Sr at 2.57–2.89 Å
O ×1 at 0.7188 0.8291 0.9152; neighbours 2 Mn at 1.87 Å, 2 Sr at 2.40–3.15 Å
O ×1 at 0.7914 0.0668 0.0774; neighbours 2 Mn at 1.86–2.01 Å, 1 Mg at 2.06 Å, 2 Sr at 2.55–2.57 Å
O ×1 at 0.1785 0.8196 0.5298; neighbours 2 Mn at 1.89–2.01 Å, 4 Sr at 2.53–2.92 Å
O ×1 at 0.3800 0.2281 0.4587; neighbours 2 Mn at 1.89–1.94 Å, 4 Sr at 2.49–2.85 Å
O ×1 at 0.2537 0.0733 0.0670; neighbours 2 Mn at 1.88–2.15 Å, 1 Mg at 2.24 Å, 2 Sr at 2.61–2.64 Å
O ×1 at 0.9059 0.5214 0.9979; neighbours 1 Mn at 1.90 Å, 1 Mg at 2.15 Å, 4 Sr at 2.65–3.37 Å
O ×1 at 0.2851 0.5388 0.6397; neighbours 1 Mn at 1.83 Å, 5 Sr at 2.41–3.38 Å
O ×1 at 0.7523 0.5206 0.3534; neighbours 1 Mn at 1.78 Å, 4 Sr at 2.36–2.83 Å
O ×1 at 0.8963 0.8080 0.1682; neighbours 2 Mn at 1.98–2.00 Å, 4 Sr at 2.45–2.78 Å
O ×1 at 0.1386 0.2183 0.8702; neighbours 1 Mg at 1.98 Å, 1 Mn at 2.07 Å, 3 Sr at 2.54–2.78 Å
O ×1 at 0.5751 0.1545 0.6218; neighbours 2 Mn at 1.85–1.96 Å, 4 Sr at 2.44–3.10 Å
O ×1 at 0.2204 0.4363 0.1512; neighbours 1 Mn at 1.87 Å, 1 Mg at 2.09 Å, 3 Sr at 2.42–2.78 Å
O ×1 at 0.8343 0.5652 0.7809; neighbours 1 Mn at 1.87 Å, 4 Sr at 2.40–2.97 Å
O ×1 at 0.4456 0.8918 0.3589; neighbours 2 Mn at 1.93–2.04 Å, 4 Sr at 2.49–2.75 Å
Volume 459.6 Å³ per formula unit, formation energy -91.09 eV per formula unit

Sr2MgMnO4
Space group P-4m2 (No. 115), 8 atoms in the conventional cell
Cell: a = 4.024 Å, c = 7.155 Å
Sr ×2 at 0.5000 0.5000 0.7568; neighbours 8 O at 2.44–3.06 Å
Mg ×1 at 0.0000 0.0000 0.0000; neighbours 4 O at 2.05 Å
Mn ×1 at 0.0000 0.0000 0.5000; neighbours 4 O at 2.07 Å
O ×2 at 0.5000 0.0000 0.0514; neighbours 2 Mg at 2.05 Å, 4 Sr at 2.44–2.91 Å
O ×2 at 0.0000 0.5000 0.4350; neighbours 2 Mn at 2.07 Å, 4 Sr at 2.44–3.06 Å
Volume 115.8 Å³ per formula unit, formation energy -21.00 eV per formula unit

Sr8MgMn6O20
Space group P1 (No. 1), 35 atoms in the conventional cell
Cell: a = 5.465 Å, b = 6.681 Å, c = 13.256 Å, α = 88.98 °, β = 89.42 °, γ = 66.25 °
Sr ×1 at 0.2353 0.5451 0.1449; neighbours 10 O at 2.46–3.16 Å
Sr ×1 at 0.7993 0.4417 0.8202; neighbours 8 O at 2.38–3.35 Å
Sr ×1 at 0.7306 0.5311 0.3901; neighbours 11 O at 2.50–3.36 Å
Sr ×1 at 0.2604 0.4755 0.6104; neighbours 10 O at 2.49–2.96 Å
Sr ×1 at 0.9740 0.0471 0.6320; neighbours 10 O at 2.44–3.06 Å
Sr ×1 at 0.0159 0.9466 0.3661; neighbours 10 O at 2.38–2.86 Å
Sr ×1 at 0.5016 0.9775 0.1564; neighbours 9 O at 2.47–2.82 Å
Sr ×1 at 0.4993 0.0272 0.8566; neighbours 9 O at 2.43–3.27 Å
Mg ×1 at 0.7248 0.5581 0.0245; neighbours 5 O at 1.92–2.25 Å
Mn ×1 at 0.6261 0.7473 0.6437; neighbours 6 O at 1.81–2.00 Å, 1 Mn at 2.48 Å
Mn ×1 at 0.3575 0.2674 0.3528; neighbours 6 O at 1.79–2.03 Å, 1 Mn at 2.48 Å
Mn ×1 at 0.8705 0.2635 0.1637; neighbours 6 O at 1.84–1.96 Å, 1 Mn at 2.65 Å
Mn ×1 at 0.1499 0.7138 0.8449; neighbours 6 O at 1.85–2.43 Å, 1 Mn at 2.80 Å
Mn ×1 at 0.4897 0.0037 0.4968; neighbours 6 O at 1.88–1.91 Å, 2 Mn at 2.48 Å
Mn ×1 at 0.0107 0.0052 0.0055; neighbours 6 O at 1.91–2.43 Å, 2 Mn at 2.65–2.80 Å
O ×1 at 0.8720 0.7610 0.7306; neighbours 2 Mn at 1.81–2.08 Å, 4 Sr at 2.54–2.73 Å
O ×1 at 0.6051 0.2483 0.2522; neighbours 2 Mn at 1.86–1.89 Å, 4 Sr at 2.47–2.93 Å
O ×1 at 0.1082 0.2359 0.2656; neighbours 2 Mn at 1.84–1.87 Å, 4 Sr at 2.54–2.88 Å
O ×1 at 0.3862 0.7651 0.7483; neighbours 2 Mn at 1.87–1.93 Å, 4 Sr at 2.55–2.96 Å
O ×1 at 0.6080 0.2276 0.4590; neighbours 2 Mn at 1.91 Å, 4 Sr at 2.53–2.96 Å
O ×1 at 0.8301 0.7866 0.5287; neighbours 2 Mn at 1.89–1.96 Å, 4 Sr at 2.59–2.75 Å
O ×1 at 0.8932 0.7128 0.9462; neighbours 1 Mg at 1.92 Å, 2 Mn at 1.93–2.43 Å, 3 Sr at 2.60–3.16 Å
O ×1 at 0.6671 0.2617 0.0427; neighbours 2 Mn at 1.96–2.03 Å, 1 Mg at 2.14 Å, 4 Sr at 2.72–3.35 Å
O ×1 at 0.3660 0.7860 0.5329; neighbours 2 Mn at 1.89–2.00 Å, 4 Sr at 2.52–2.84 Å
O ×1 at 0.1519 0.2254 0.4645; neighbours 2 Mn at 1.89–1.93 Å, 4 Sr at 2.58–2.84 Å
O ×1 at 0.1085 0.2730 0.0638; neighbours 2 Mn at 1.87–2.22 Å, 1 Mg at 2.25 Å, 2 Sr at 2.46–2.56 Å
O ×1 at 0.3639 0.7858 0.9910; neighbours 2 Mn at 1.91–2.43 Å, 1 Mg at 2.00 Å, 3 Sr at 2.67–2.83 Å
O ×1 at 0.7729 0.4457 0.6411; neighbours 1 Mn at 1.85 Å, 5 Sr at 2.38–3.36 Å
O ×1 at 0.2093 0.5601 0.3454; neighbours 1 Mn at 1.79 Å, 4 Sr at 2.38–2.84 Å
O ×1 at 0.0105 0.9473 0.1504; neighbours 2 Mn at 1.95 Å, 4 Sr at 2.47–2.86 Å
O ×1 at 0.9852 0.0494 0.8628; neighbours 2 Mn at 1.91–2.07 Å, 4 Sr at 2.46–3.06 Å
O ×1 at 0.4613 0.0714 0.6349; neighbours 2 Mn at 1.88–1.98 Å, 4 Sr at 2.49–2.95 Å
O ×1 at 0.7167 0.5741 0.1704; neighbours 1 Mn at 1.90 Å, 1 Mg at 1.94 Å, 4 Sr at 2.47–2.92 Å
O ×1 at 0.3038 0.4168 0.8191; neighbours 1 Mn at 1.85 Å, 4 Sr at 2.43–2.79 Å
O ×1 at 0.5235 0.9353 0.3577; neighbours 2 Mn at 1.90–2.03 Å, 4 Sr at 2.50–2.75 Å
Volume 443.0 Å³ per formula unit, formation energy -91.69 eV per formula unit

Sr8MgMn6O20
Space group P1 (No. 1), 35 atoms in the conventional cell
Cell: a = 5.641 Å, b = 6.705 Å, c = 13.195 Å, α = 86.57 °, β = 87.17 °, γ = 67.05 °
Sr ×1 at 0.1949 0.5116 0.1021; neighbours 9 O at 2.49–3.03 Å
Sr ×1 at 0.7581 0.4772 0.8955; neighbours 11 O at 2.50–3.27 Å
Sr ×1 at 0.8125 0.5357 0.4596; neighbours 7 O at 2.38–2.86 Å
Sr ×1 at 0.3072 0.4960 0.6534; neighbours 9 O at 2.47–3.26 Å
Sr ×1 at 0.0155 0.0751 0.6445; neighbours 9 O at 2.44–2.90 Å
Sr ×1 at 0.2241 0.7919 0.3897; neighbours 7 O at 2.38–3.18 Å
Sr ×1 at 0.5126 0.9077 0.1264; neighbours 10 O at 2.42–3.22 Å
Sr ×1 at 0.4683 0.0618 0.8608; neighbours 10 O at 2.42–3.02 Å
Mg ×1 at 0.7424 0.1454 0.3371; neighbours 4 O at 1.89–1.99 Å
Mn ×1 at 0.6709 0.7662 0.6611; neighbours 6 O at 1.85–2.36 Å, 1 Mn at 2.64 Å
Mn ×1 at 0.2698 0.2513 0.3285; neighbours 6 O at 1.79–2.56 Å, 1 Mn at 2.77 Å
Mn ×1 at 0.8250 0.2289 0.1400; neighbours 6 O at 1.78–2.01 Å, 1 Mn at 2.48 Å
Mn ×1 at 0.1399 0.7474 0.8492; neighbours 6 O at 1.82–2.05 Å, 1 Mn at 2.48 Å
Mn ×1 at 0.5134 0.0452 0.5047; neighbours 6 O at 1.90–1.96 Å, 2 Mn at 2.64–2.77 Å
Mn ×1 at 0.9828 0.9899 0.9940; neighbours 6 O at 1.85–1.91 Å, 2 Mn at 2.48 Å
O ×1 at 0.9209 0.7864 0.7423; neighbours 2 Mn at 1.86 Å, 4 Sr at 2.48–3.17 Å
O ×1 at 0.5237 0.2353 0.2179; neighbours 2 Mn at 1.93–1.97 Å, 1 Mg at 1.96 Å, 2 Sr at 2.54–2.59 Å
O ×1 at 0.0395 0.1373 0.2620; neighbours 1 Mg at 1.89 Å, 2 Mn at 1.98–2.00 Å, 2 Sr at 2.67–3.06 Å
O ×1 at 0.4089 0.7568 0.7674; neighbours 2 Mn at 1.84–2.00 Å, 4 Sr at 2.59–2.89 Å
O ×1 at 0.5654 0.3026 0.4563; neighbours 2 Mn at 1.93–2.56 Å, 1 Mg at 1.95 Å, 3 Sr at 2.47–3.18 Å
O ×1 at 0.8713 0.8666 0.5168; neighbours 2 Mn at 1.91–2.36 Å, 4 Sr at 2.45–3.26 Å
O ×1 at 0.8618 0.7826 0.9513; neighbours 2 Mn at 1.89–1.97 Å, 4 Sr at 2.50–2.90 Å
O ×1 at 0.6507 0.2092 0.0203; neighbours 2 Mn at 1.91–1.94 Å, 4 Sr at 2.59–2.79 Å
O ×1 at 0.4338 0.7943 0.5514; neighbours 2 Mn at 1.96 Å, 4 Sr at 2.48–2.67 Å
O ×1 at 0.1629 0.1915 0.4701; neighbours 2 Mn at 1.90–2.00 Å, 3 Sr at 2.38–2.83 Å
O ×1 at 0.1053 0.1936 0.0437; neighbours 2 Mn at 1.91–1.93 Å, 4 Sr at 2.54–3.02 Å
O ×1 at 0.3167 0.7745 0.9684; neighbours 2 Mn at 1.90–1.96 Å, 4 Sr at 2.67–2.75 Å
O ×1 at 0.8384 0.4698 0.6483; neighbours 1 Mn at 1.85 Å, 5 Sr at 2.44–3.27 Å
O ×1 at 0.0947 0.5379 0.3136; neighbours 1 Mn at 1.79 Å, 3 Sr at 2.38–2.82 Å
O ×1 at 0.9627 0.9057 0.1291; neighbours 2 Mn at 1.85–2.01 Å, 3 Sr at 2.49–3.11 Å
O ×1 at 0.9915 0.0782 0.8540; neighbours 2 Mn at 1.91–2.05 Å, 4 Sr at 2.56–2.99 Å
O ×1 at 0.4926 0.0968 0.6467; neighbours 2 Mn at 1.91–2.05 Å, 4 Sr at 2.47–2.90 Å
O ×1 at 0.7213 0.5161 0.1345; neighbours 1 Mn at 1.78 Å, 4 Sr at 2.42–3.17 Å
O ×1 at 0.2646 0.4525 0.8478; neighbours 1 Mn at 1.82 Å, 4 Sr at 2.42–2.95 Å
O ×1 at 0.5477 0.9549 0.3657; neighbours 2 Mn at 1.94–2.04 Å, 1 Mg at 1.99 Å, 3 Sr at 2.47–3.22 Å
Volume 458.6 Å³ per formula unit, formation energy -89.74 eV per formula unit